Relaxed crystal structures (computed, machine-learned potential, ±0.03 eV per atom)

### NaFe2O3
Space group P-3m1 (No. 164), 6 atoms in the conventional cell
Cell: a = 3.023 Å, c = 7.760 Å
Na ×1 at 0.0000 0.0000 0.5000; neighbours 6 O at 2.36 Å
Fe ×2 at 0.6667 0.3333 0.8332; neighbours 6 O at 2.01–2.17 Å
O ×1 at 0.0000 0.0000 0.0000; neighbours 6 Fe at 2.17 Å
O ×2 at 0.6667 0.3333 0.2960; neighbours 3 Fe at 2.01 Å, 3 Na at 2.36 Å
Volume 61.4 Å³ per formula unit, formation energy -10.01 eV per formula unit

### Na2FeO3
Space group C2 (No. 5), 24 atoms in the conventional cell
Cell: a = 5.270 Å, b = 9.117 Å, c = 5.605 Å, β = 108.92 °
Na ×2 at 0.5000 0.9964 0.5000; neighbours 6 O at 2.21–2.53 Å
Na ×2 at 0.5000 0.5002 0.0000; neighbours 6 O at 2.25 Å
Na ×2 at 0.5000 0.6587 0.5000; neighbours 6 O at 2.24–2.44 Å
Na ×2 at 0.5000 0.3426 0.5000; neighbours 6 O at 2.23–2.56 Å
Fe ×2 at 0.5000 0.1668 0.0000; neighbours 6 O at 2.03–2.06 Å
Fe ×2 at 0.5000 0.8324 0.0000; neighbours 6 O at 1.89–1.92 Å
O ×4 at 0.3071 0.9912 0.7966; neighbours 2 Fe at 1.92–2.04 Å, 4 Na at 2.21–2.44 Å
O ×4 at 0.2728 0.8164 0.1991; neighbours 2 Fe at 1.89–2.03 Å, 4 Na at 2.24–2.56 Å
O ×4 at 0.2417 0.1938 0.2038; neighbours 2 Fe at 1.89–2.06 Å, 4 Na at 2.23–2.53 Å
Volume 63.7 Å³ per formula unit, formation energy -9.82 eV per formula unit

### Na8FeO6
Space group Cc (No. 9), 60 atoms in the conventional cell
Cell: a = 10.760 Å, b = 6.317 Å, c = 12.553 Å, β = 91.90 °
Na ×4 at 0.9982 0.7128 0.2293; neighbours 4 O at 2.30–2.47 Å
Na ×4 at 0.0029 0.6007 0.8759; neighbours 4 O at 2.27–2.46 Å
Na ×4 at 0.1660 0.4953 0.5894; neighbours 4 O at 2.31–2.40 Å
Na ×4 at 0.1453 0.1580 0.2290; neighbours 4 O at 2.29–2.40 Å
Na ×4 at 0.6971 0.6887 0.8747; neighbours 4 O at 2.27–2.42 Å
Na ×4 at 0.3074 0.3099 0.3754; neighbours 4 O at 2.28–2.52 Å
Na ×4 at 0.8536 0.8444 0.7344; neighbours 4 O at 2.28–2.38 Å
Na ×4 at 0.8309 0.4998 0.0893; neighbours 4 O at 2.31–2.40 Å
Fe ×4 at 0.0012 0.9974 0.0035; neighbours 4 O at 1.79–1.86 Å
O ×4 at 0.9900 0.7256 0.0447; neighbours 1 Fe at 1.80 Å, 4 Na at 2.27–2.40 Å
O ×4 at 0.1675 0.4925 0.7778; neighbours 7 Na at 2.28–2.36 Å
O ×4 at 0.0067 0.9879 0.8554; neighbours 1 Fe at 1.86 Å, 6 Na at 2.38–2.52 Å
O ×4 at 0.1324 0.1542 0.0443; neighbours 1 Fe at 1.79 Å, 4 Na at 2.27–2.40 Å
O ×4 at 0.8691 0.8676 0.5538; neighbours 1 Fe at 1.79 Å, 4 Na at 2.28–2.40 Å
O ×4 at 0.8325 0.5081 0.2777; neighbours 7 Na at 2.28–2.36 Å
Volume 213.2 Å³ per formula unit, formation energy -22.84 eV per formula unit

### NaFe5O8
Space group P4_332 (No. 212), 56 atoms in the conventional cell
Cell: a = 8.407 Å
Na ×4 at 0.6250 0.3750 0.8750; neighbours 6 O at 2.25 Å
Fe ×8 at 0.4969 0.4969 0.4969; neighbours 4 O at 1.88–1.92 Å
Fe ×12 at 0.6275 0.6225 0.1250; neighbours 6 O at 1.96–2.04 Å
O ×24 at 0.6421 0.8845 0.6096; neighbours 3 Fe at 1.88–2.03 Å, 1 Na at 2.25 Å
O ×8 at 0.6347 0.8653 0.1347; neighbours 4 Fe at 1.92–2.04 Å
Volume 148.5 Å³ per formula unit, formation energy -24.30 eV per formula unit

### Na4Fe2O5
Space group P2_1/c (No. 14), 44 atoms in the conventional cell
Cell: a = 9.069 Å, b = 5.659 Å, c = 12.908 Å, β = 118.05 °
Na ×4 at 0.3033 0.9265 0.9647; neighbours 6 O at 2.34–3.04 Å
Na ×4 at 0.8932 0.1150 0.8757; neighbours 5 O at 2.25–2.70 Å
Na ×4 at 0.2013 0.4084 0.0379; neighbours 5 O at 2.39–2.59 Å
Na ×4 at 0.6278 0.6208 0.1337; neighbours 5 O at 2.24–2.53 Å
Fe ×4 at 0.4559 0.6578 0.2977; neighbours 4 O at 1.82–1.90 Å
Fe ×4 at 0.9578 0.6152 0.8014; neighbours 4 O at 1.82–1.90 Å
O ×4 at 0.3907 0.9323 0.2014; neighbours 2 Fe at 1.88–1.90 Å, 3 Na at 2.30–2.77 Å
O ×4 at 0.0808 0.3317 0.8212; neighbours 2 Fe at 1.90 Å, 4 Na at 2.44–3.04 Å
O ×4 at 0.4673 0.2604 0.0521; neighbours 1 Fe at 1.82 Å, 5 Na at 2.24–2.48 Å
O ×4 at 0.0511 0.7602 0.9443; neighbours 1 Fe at 1.82 Å, 5 Na at 2.25–2.59 Å
O ×4 at 0.7424 0.9872 0.2586; neighbours 2 Fe at 1.86 Å, 4 Na at 2.47–2.76 Å
Volume 146.2 Å³ per formula unit, formation energy -19.14 eV per formula unit

### NaFe2O4
Space group P1 (No. 1), 28 atoms in the conventional cell
Cell: a = 5.022 Å, b = 5.815 Å, c = 11.208 Å, α = 90.08 °, β = 90.12 °, γ = 90.05 °
Na ×1 at 0.9714 0.2474 0.2521; neighbours 6 O at 2.38–2.58 Å
Na ×1 at 0.6434 0.2524 0.7482; neighbours 6 O at 2.29–2.58 Å
Na ×1 at 0.3523 0.7471 0.2501; neighbours 6 O at 2.30–2.46 Å
Na ×1 at 0.0187 0.7521 0.7470; neighbours 6 O at 2.39–2.48 Å
Fe ×1 at 0.0017 0.7474 0.0060; neighbours 6 O at 1.87–1.93 Å
Fe ×1 at 0.0070 0.2483 0.9891; neighbours 6 O at 1.96–2.08 Å
Fe ×1 at 0.9958 0.7472 0.4877; neighbours 6 O at 1.94–2.08 Å
Fe ×1 at 0.0007 0.2520 0.5116; neighbours 6 O at 1.94–2.08 Å
Fe ×1 at 0.5043 0.5030 0.0019; neighbours 6 O at 1.86–1.92 Å
Fe ×1 at 0.5046 0.0030 0.0022; neighbours 6 O at 1.99–2.04 Å
Fe ×1 at 0.4980 0.9995 0.4998; neighbours 6 O at 1.86–1.88 Å
Fe ×1 at 0.4981 0.4996 0.4997; neighbours 6 O at 2.01 Å
O ×1 at 0.8108 0.9952 0.5924; neighbours 3 Fe at 1.88–2.08 Å, 2 Na at 2.45–2.47 Å
O ×1 at 0.8453 0.9838 0.9074; neighbours 3 Fe at 1.93–2.02 Å, 2 Na at 2.41–2.58 Å
O ×1 at 0.8350 0.5046 0.5963; neighbours 3 Fe at 1.94–2.03 Å, 2 Na at 2.40–2.45 Å
O ×1 at 0.8271 0.5159 0.9103; neighbours 3 Fe at 1.92–2.01 Å, 2 Na at 2.48–2.55 Å
O ×1 at 0.6735 0.7390 0.0908; neighbours 3 Fe at 1.89–2.02 Å, 1 Na at 2.41 Å
O ×1 at 0.6495 0.7663 0.4065; neighbours 3 Fe at 1.87–2.02 Å, 1 Na at 2.30 Å
O ×1 at 0.6672 0.2680 0.0884; neighbours 3 Fe at 1.86–2.04 Å, 1 Na at 2.39 Å
O ×1 at 0.6622 0.2320 0.4121; neighbours 3 Fe at 1.86–2.03 Å, 1 Na at 2.38 Å
O ×1 at 0.3339 0.7672 0.5875; neighbours 3 Fe at 1.86–2.03 Å, 1 Na at 2.39 Å
O ×1 at 0.3208 0.7367 0.9161; neighbours 3 Fe at 1.90–2.04 Å, 1 Na at 2.43 Å
O ×1 at 0.3465 0.2330 0.5930; neighbours 3 Fe at 1.87–2.02 Å, 1 Na at 2.29 Å
O ×1 at 0.3518 0.2648 0.9089; neighbours 3 Fe at 1.89–2.00 Å, 1 Na at 2.32 Å
O ×1 at 0.1856 0.0041 0.4071; neighbours 3 Fe at 1.88–2.08 Å, 2 Na at 2.46–2.49 Å
O ×1 at 0.1611 0.4944 0.4032; neighbours 3 Fe at 1.94–2.03 Å, 2 Na at 2.41–2.46 Å
O ×1 at 0.1562 0.9878 0.0937; neighbours 3 Fe at 1.87–2.06 Å, 2 Na at 2.45–2.51 Å
O ×1 at 0.1774 0.5083 0.0911; neighbours 3 Fe at 1.90–2.08 Å, 2 Na at 2.42–2.58 Å
Volume 81.8 Å³ per formula unit, formation energy -11.02 eV per formula unit

* * *

Na2FeO4 polymorphs (±5 kJ/mol)

A) Pnnm, 95.4 Å³ per formula unit, energy above the lowest 19.6 kJ/mol; a = 5.880 Å, b = 8.460 Å, c = 7.669 Å
   Na (0.500, 0.500, 0.756): 6 O at 2.33–2.49 Å
   Na (0.889, 0.683, 0.500): 7 O at 2.38–2.69 Å
   Fe (0.618, 0.241, 0.500): 4 O at 1.65–1.68 Å
   O (0.454, 0.230, 0.674): 1 Fe at 1.65 Å, 3 Na at 2.39–2.69 Å
   O (0.677, 0.608, 0.000): 1 Fe at 1.65 Å, 3 Na at 2.33–2.45 Å
   O (0.735, 0.422, 0.500): 1 Fe at 1.68 Å, 4 Na at 2.38–2.49 Å
B) P-1, 98.6 Å³ per formula unit, energy above the lowest 21.5 kJ/mol; a = 4.986 Å, b = 5.697 Å, c = 7.428 Å, α = 82.2 °, β = 80.5 °, γ = 72.0 °
   Na (0.380, 0.765, 0.392): 7 O at 2.38–2.89 Å
   Na (0.687, 0.201, 0.065): 6 O at 2.30–2.74 Å
   Fe (0.102, 0.315, 0.283): 4 O at 1.64–1.68 Å
   O (0.771, 0.455, 0.807): 1 Fe at 1.64 Å, 3 Na at 2.30–2.64 Å
   O (0.789, 0.805, 0.519): 1 Fe at 1.64 Å, 3 Na at 2.46–2.89 Å
   O (0.766, 0.912, 0.858): 1 Fe at 1.68 Å, 4 Na at 2.30–2.74 Å
   O (0.248, 0.607, 0.696): 1 Fe at 1.65 Å, 3 Na at 2.32–2.43 Å
C) Cmcm, 94.1 Å³ per formula unit, energy above the lowest 0.0 kJ/mol; a = 5.763 Å, b = 9.171 Å, c = 7.119 Å
   Na (0.000, 0.000, 0.500): 6 O at 2.33–2.38 Å
   Na (0.000, 0.684, 0.750): 6 O at 2.31–2.96 Å
   Fe (0.000, 0.646, 0.250): 4 O at 1.64–1.66 Å
   O (0.000, 0.751, 0.437): 1 Fe at 1.64 Å, 2 Na at 2.31–2.33 Å
   O (0.734, 0.040, 0.250): 1 Fe at 1.66 Å, 4 Na at 2.38–2.96 Å

* * *

Relaxed crystal structures (±0.03 eV/atom)

NaFe12O19
Space group Cmcm (No. 63), 128 atoms in the conventional cell
Cell: a = 5.848 Å, b = 10.132 Å, c = 22.732 Å
Na ×4 at 0.0000 0.1685 0.2500
Fe ×8 at 0.0000 0.3315 0.3897
Fe ×8 at 0.0000 0.1665 0.6914
Fe ×8 at 0.0000 0.1666 0.5280
Fe ×4 at 0.5000 0.0000 0.5000
Fe ×4 at 0.0000 0.4997 0.7500
Fe ×16 at 0.7517 0.0841 0.1105
O ×8 at 0.0000 0.3443 0.5534
O ×16 at 0.7464 0.2507 0.8495
O ×4 at 0.0000 0.3171 0.7500
O ×8 at 0.0000 0.1666 0.4450
O ×8 at 0.5000 0.9999 0.6542
O ×16 at 0.7330 0.0777 0.5534
O ×8 at 0.7730 0.0917 0.7500
O ×8 at 0.5000 0.4981 0.8495
Volume 336.7 Å³ per formula unit, formation energy -1.668 eV/atom

NaFe3O5
Space group Pnnm (No. 58), 36 atoms in the conventional cell
Cell: a = 10.204 Å, b = 12.471 Å, c = 3.001 Å
Na ×4 at 0.4793 0.7627 0.5000
Fe ×4 at 0.7195 0.6165 0.5000
Fe ×4 at 0.7387 0.8606 0.0000
Fe ×2 at 0.5000 0.5000 0.0000
Fe ×2 at 0.0000 0.5000 0.0000
O ×4 at 0.5864 0.6419 0.0000
O ×4 at 0.5664 0.9030 0.0000
O ×4 at 0.8349 0.5806 0.0000
O ×4 at 0.7742 0.7744 0.5000
O ×4 at 0.8718 0.9640 0.0000
Volume 95.5 Å³ per formula unit, formation energy -1.755 eV/atom

Na4FeO5
Space group P-1 (No. 2), 20 atoms in the conventional cell
Cell: a = 4.781 Å, b = 7.068 Å, c = 7.175 Å, α = 87.76 °, β = 89.24 °, γ = 89.57 °
Na ×2 at 0.2554 0.0500 0.8543
Na ×2 at 0.7518 0.5380 0.3358
Na ×2 at 0.7473 0.1544 0.5380
Na ×2 at 0.2555 0.6515 0.0535
Fe ×2 at 0.8040 0.7635 0.7702
O ×2 at 0.1652 0.7589 0.7612
O ×2 at 0.7463 0.0050 0.8214
O ×2 at 0.2634 0.4705 0.3319
O ×2 at 0.2605 0.1919 0.4853
O ×2 at 0.7470 0.6716 0.0017
Volume 121.1 Å³ per formula unit, formation energy -1.447 eV/atom

* * *

Na4FeO5 polymorphs (±6 kJ/mol)

a) P-1, 115.4 Å³ per formula unit, energy above the lowest 17.5 kJ/mol; a = 5.509 Å, b = 5.717 Å, c = 8.264 Å, α = 69.9 °, β = 71.3 °, γ = 79.4 °
   Na: 6 O at 2.22–2.88 Å
   Fe: 6 O at 1.80–2.06 Å
   O: 1 to 2 Fe at 1.80–2.06 Å, 4 to 5 Na at 2.22–2.88 Å

b) P1, 121.1 Å³ per formula unit, energy above the lowest 42.9 kJ/mol; a = 7.172 Å, b = 8.546 Å, c = 8.653 Å, α = 95.8 °, β = 113.2 °, γ = 90.4 °
   Na: 6 O at 2.21–2.91 Å
   Fe: 5 to 6 O at 1.74–2.50 Å
   O: 1 to 2 Fe at 1.74–2.50 Å, 4 to 5 Na at 2.21–2.91 Å

c) P1, 120.7 Å³ per formula unit, energy above the lowest 68.6 kJ/mol; a = 5.525 Å, b = 5.653 Å, c = 8.549 Å, α = 108.5 °, β = 102.4 °, γ = 97.7 °
   Na: 5 to 6 O at 2.22–3.00 Å
   Fe: 5 to 6 O at 1.78–2.15 Å
   O: 1 to 2 Fe at 1.78–2.15 Å, 4 to 5 Na at 2.22–3.00 Å

d) P-1, 121.1 Å³ per formula unit, energy above the lowest 1.5 kJ/mol; a = 5.540 Å, b = 9.769 Å, c = 9.909 Å, α = 113.1 °, β = 94.7 °, γ = 97.0 °
   Na: 6 O at 2.26–2.91 Å
   Fe: 5 O at 1.74–1.87 Å
   O: 1 Fe at 1.74–1.87 Å, 4 to 5 Na at 2.26–2.91 Å

e) P1, 121.5 Å³ per formula unit, energy above the lowest 11.4 kJ/mol; a = 4.772 Å, b = 7.122 Å, c = 7.151 Å, α = 90.2 °, β = 90.2 °, γ = 90.6 °
   Na: 6 O at 2.22–2.96 Å
   Fe: 5 O at 1.73–1.87 Å
   O: 1 Fe at 1.73–1.87 Å, 4 to 5 Na at 2.22–2.96 Å

f) P-1, 120.8 Å³ per formula unit, energy above the lowest 0.0 kJ/mol; a = 5.635 Å, b = 9.793 Å, c = 9.818 Å, α = 114.0 °, β = 96.3 °, γ = 97.3 °
   Na: 6 O at 2.24–2.90 Å
   Fe: 5 O at 1.74–1.88 Å
   O: 1 Fe at 1.74–1.88 Å, 4 to 5 Na at 2.24–2.90 Å

* * *

NaFe11O17 polymorphs (±19 kJ/mol)

a) Cm, 356.7 Å³ per formula unit, energy above the lowest 0.0 kJ/mol
   Na: 3 O at 2.52 Å
   Fe: 4 to 6 O at 1.77–2.14 Å
   O: 2 to 4 Fe at 1.77–2.14 Å, 0 to 1 Na at 2.52 Å
b) P6_3mc, 356.7 Å³ per formula unit, energy above the lowest 0.0 kJ/mol
   Na: 3 O at 2.52 Å
   Fe: 4 to 6 O at 1.77–2.13 Å
   O: 2 to 4 Fe at 1.77–2.13 Å, 0 to 1 Na at 2.52 Å

* * *

Relaxed crystal structures (±0.03 eV per atom)

NaFeS2O8
Space group C2/m (No. 12), 24 atoms in the conventional cell
Cell: a = 7.958 Å, b = 5.165 Å, c = 7.019 Å, β = 91.65 °
Na ×2 at 0.0000 0.0000 0.0000; neighbours 6 O at 2.37–2.49 Å
Fe ×2 at 0.5000 0.5000 0.5000; neighbours 6 O at 1.95–2.01 Å
S ×4 at 0.6390 0.0000 0.2765; neighbours 4 O at 1.43–1.49 Å
O ×4 at 0.7590 0.0000 0.4404; neighbours 1 S at 1.47 Å, 1 Fe at 1.95 Å
O ×4 at 0.7164 0.0000 0.0949; neighbours 1 S at 1.43 Å, 1 Na at 2.37 Å
O ×8 at 0.5301 0.7670 0.2946; neighbours 1 S at 1.49 Å, 1 Fe at 2.01 Å, 1 Na at 2.49 Å
Volume 144.2 Å³ per formula unit, formation energy -21.12 eV per formula unit

Na2FeS2O10
Space group P2_12_12_1 (No. 19), 60 atoms in the conventional cell
Cell: a = 6.732 Å, b = 7.984 Å, c = 15.459 Å
Na ×4 at 0.9953 0.6756 0.6428; neighbours 5 O at 2.29–2.52 Å
Na ×4 at 0.9829 0.8105 0.3479; neighbours 6 O at 2.31–2.88 Å
Fe ×4 at 0.4704 0.2532 0.4970; neighbours 6 O at 1.71–2.02 Å
S ×4 at 0.2370 0.3034 0.6706; neighbours 4 O at 1.45–1.50 Å
S ×4 at 0.7322 0.5905 0.4933; neighbours 4 O at 1.45–1.50 Å
O ×4 at 0.2417 0.4857 0.6712; neighbours 1 S at 1.46 Å, 2 Na at 2.29–2.32 Å
O ×4 at 0.2463 0.2337 0.7574; neighbours 1 S at 1.45 Å, 2 Na at 2.29–2.33 Å
O ×4 at 0.4134 0.2372 0.6221; neighbours 1 S at 1.50 Å, 1 Fe at 1.98 Å
O ×4 at 0.5516 0.2578 0.3716; neighbours 1 S at 1.49 Å, 1 Fe at 2.02 Å
O ×4 at 0.9122 0.4890 0.5164; neighbours 1 S at 1.50 Å, 1 Fe at 1.98 Å, 1 Na at 2.52 Å
O ×4 at 0.0501 0.0085 0.4871; neighbours 1 S at 1.49 Å, 1 Fe at 1.99 Å, 1 Na at 2.71 Å
O ×4 at 0.7318 0.7350 0.5505; neighbours 1 S at 1.45 Å, 2 Na at 2.33 Å
O ×4 at 0.2375 0.8630 0.5976; neighbours 1 S at 1.45 Å, 2 Na at 2.31 Å
O ×4 at 0.7329 0.1881 0.5271; neighbours 2 Fe at 1.71–1.90 Å
O ×4 at 0.2841 0.8570 0.7925; neighbours 1 Na at 2.88 Å
Volume 207.7 Å³ per formula unit, formation energy -21.40 eV per formula unit

Na3FeS3O12
Space group R-3 (No. 148), 114 atoms in the conventional cell
Cell: a = 13.297 Å, c = 9.089 Å
Na ×18 at 0.3613 0.2526 0.4928; neighbours 7 O at 2.27–2.85 Å
Fe ×3 at 0.3333 0.6667 0.6667; neighbours 6 O at 2.00 Å
Fe ×3 at 0.0000 0.0000 0.5000; neighbours 6 O at 1.97 Å
S ×18 at 0.1871 0.0230 0.2598; neighbours 4 O at 1.44–1.50 Å
O ×18 at 0.1030 0.9645 0.3822; neighbours 1 S at 1.49 Å, 1 Fe at 1.97 Å, 1 Na at 2.85 Å
O ×18 at 0.2482 0.1475 0.2770; neighbours 1 S at 1.44 Å, 2 Na at 2.44–2.51 Å
O ×18 at 0.9275 0.3041 0.5924; neighbours 1 S at 1.46 Å, 3 Na at 2.27–2.66 Å
O ×18 at 0.7854 0.3195 0.4527; neighbours 1 S at 1.50 Å, 1 Fe at 2.00 Å, 1 Na at 2.61 Å
Volume 232.0 Å³ per formula unit, formation energy -35.74 eV per formula unit